## Tb3Ge5 polymorphs (calculated, ±5 kJ/mol)

a) Fdd2, 168.5 Å³ per formula unit, relative energy 0.0 kJ/mol
   Tb: 10 Ge at 2.93–3.42 Å, 8 Tb at 3.91–4.12 Å
   Tb: 10 Ge at 2.95–3.43 Å, 8 Tb at 3.91–4.12 Å
   Ge: 3 Ge at 2.54–2.60 Å, 6 Tb at 2.98–3.15 Å
   Ge: 2 Ge at 2.54–2.60 Å, 6 Tb at 2.93–3.43 Å
   Ge: 2 Ge at 2.56 Å, 6 Tb at 2.95–3.27 Å

b) P-62c, 168.4 Å³ per formula unit, relative energy 5.1 kJ/mol
   Tb: 10 Ge at 2.94–3.44 Å, 8 Tb at 3.90–4.15 Å
   Ge: 3 Ge at 2.55 Å, 6 Tb at 3.06 Å
   Ge: 2 Ge at 2.55 Å, 6 Tb at 2.94–3.44 Å
   Ge: 3 Ge at 2.55 Å, 6 Tb at 3.09 Å


## Tb3Mn3Ga2Si polymorphs (±1.4 kcal/mol)

1) P-6, 181.3 Å³ per formula unit, energy above the lowest 0.0 kcal/mol; a = 7.045 Å, c = 4.220 Å
   Tb (0.336, 0.247, 0.500): 3 Ga at 2.97–2.99 Å, 2 Si at 2.97 Å, 6 Mn at 3.19–3.36 Å, 6 Tb at 3.63–4.22 Å
   Mn (0.339, 0.909, 0.000): 3 Ga at 2.70–2.76 Å, 1 Si at 2.71 Å, 2 Mn at 2.93 Å, 6 Tb at 3.19–3.36 Å
   Ga (0.333, 0.667, 0.500): 6 Mn at 2.70 Å, 3 Tb at 2.97 Å
   Ga (0.000, 0.000, 0.000): 3 Mn at 2.76 Å, 6 Tb at 2.99 Å
   Si (0.667, 0.333, 0.000): 3 Mn at 2.71 Å, 6 Tb at 2.97 Å

2) P-62m, 181.2 Å³ per formula unit, energy above the lowest 6.6 kcal/mol; a = 7.136 Å, c = 4.109 Å
   Tb (0.000, 0.588, 0.000): 1 Si at 2.94 Å, 4 Ga at 2.98 Å, 6 Mn at 3.25–3.28 Å, 6 Tb at 3.73–4.11 Å
   Mn (0.765, 0.765, 0.500): 2 Si at 2.65 Å, 2 Ga at 2.80 Å, 2 Mn at 2.90 Å, 6 Tb at 3.25–3.28 Å
   Ga (0.667, 0.333, 0.500): 3 Mn at 2.80 Å, 6 Tb at 2.98 Å
   Si (0.000, 0.000, 0.000): 6 Mn at 2.65 Å, 3 Tb at 2.94 Å